# Polymorphs of Mo2H2O7 (computed, ±7 kJ/mol)

1) P2_1, 120.2 Å³ per formula unit, relative energy 0.0 kJ/mol; a = 7.070 Å, b = 3.772 Å, c = 9.131 Å, β = 99.3 °
   Mo: 6 O at 1.69–2.35 Å
   H: 1 O at 0.97 Å
   O: 0 to 1 H at 0.97 Å, 1 to 3 Mo at 1.69–2.35 Å

2) P2_1/m, 122.0 Å³ per formula unit, relative energy 10.9 kJ/mol; a = 7.307 Å, b = 3.713 Å, c = 9.378 Å, β = 106.6 °
   Mo: 6 O at 1.68–2.30 Å
   H: 1 O at 0.97 Å
   O: 0 to 1 H at 0.97 Å, 1 to 3 Mo at 1.68–2.30 Å

# Polymorphs of K3FeMo4O15 (±15 kJ/mol)

a) C2/c, 364.1 Å³ per formula unit, energy above the lowest 0.0 kJ/mol; a = 32.664 Å, b = 5.697 Å, c = 15.655 Å, β = 91.1 °
   K: 9 to 10 O at 2.68–3.54 Å
   Fe: 6 O at 1.97–2.02 Å
   Mo: 4 to 5 O at 1.72–2.67 Å
   O: 1 to 2 Mo at 1.72–2.67 Å, 0 to 1 Fe at 1.97–2.02 Å, 0 to 3 K at 2.68–3.54 Å

b) P-1, 363.6 Å³ per formula unit, energy above the lowest 2.6 kJ/mol; a = 5.714 Å, b = 7.808 Å, c = 16.473 Å, α = 89.1 °, β = 81.7 °, γ = 89.9 °
   K: 9 to 11 O at 2.63–3.55 Å
   Fe: 6 O at 1.98–2.02 Å
   Mo: 4 to 5 O at 1.71–2.51 Å
   O: 1 to 2 Mo at 1.71–2.51 Å, 0 to 3 K at 2.63–3.55 Å, 0 to 1 Fe at 1.98–2.02 Å

# Crystal structures (±0.7 kcal/mol per atom)

KMo4O8
Space group P4/n (No. 85), 52 atoms in the conventional cell, origin choice 2
Cell: a = 10.221 Å, c = 5.729 Å
K ×2 at 0.7500 0.7500 0.8708; neighbours 12 O at 2.64–3.42 Å
K ×2 at 0.7500 0.7500 0.3569; neighbours 12 O at 2.64–3.43 Å
Mo ×8 at 0.9192 0.4288 0.3948; neighbours 6 O at 2.00–2.11 Å, 3 Mo at 2.51–2.75 Å
Mo ×8 at 0.1016 0.5780 0.1614; neighbours 6 O at 1.93–2.12 Å, 2 Mo at 2.55–2.75 Å
O ×8 at 0.9173 0.2900 0.1212; neighbours 3 Mo at 1.94–2.12 Å, 1 K at 3.42 Å
O ×8 at 0.0837 0.7206 0.3791; neighbours 3 Mo at 1.93–2.04 Å, 1 K at 3.43 Å
O ×8 at 0.9051 0.5556 0.1173; neighbours 3 Mo at 2.04–2.10 Å, 2 K at 2.89–2.91 Å
O ×8 at 0.1183 0.4195 0.3858; neighbours 3 Mo at 2.03–2.07 Å, 2 K at 2.64 Å
Volume 149.6 Å³ per formula unit, formation energy -612 kcal/mol

K6Mo10O33
Space group P1 (No. 1), 98 atoms in the conventional cell
Cell: a = 7.695 Å, b = 11.870 Å, c = 17.093 Å, α = 86.46 °, β = 77.45 °, γ = 74.11 °
K: neighbours 7 to 11 O at 2.60–3.46 Å
Mo: neighbours 4 to 6 O at 1.70–2.72 Å
O: neighbours 1 to 3 Mo at 1.70–2.72 Å, 0 to 3 K at 2.60–3.46 Å
Volume 732.9 Å³ per formula unit, formation energy -2386 kcal/mol

K2Mo4O13
Space group Pbca (No. 61), 152 atoms in the conventional cell
Cell: a = 7.503 Å, b = 15.341 Å, c = 18.475 Å
K ×8 at 0.1060 0.0282 0.5841; neighbours 10 O at 2.64–3.47 Å
K ×8 at 0.2284 0.7848 0.5678; neighbours 11 O at 2.74–3.47 Å
Mo ×8 at 0.1715 0.0688 0.2437; neighbours 6 O at 1.74–2.34 Å
Mo ×8 at 0.3950 0.9321 0.3935; neighbours 6 O at 1.71–2.28 Å
Mo ×8 at 0.7974 0.1387 0.0979; neighbours 6 O at 1.71–2.72 Å
Mo ×8 at 0.5769 0.2777 0.2508; neighbours 6 O at 1.70–2.25 Å
O ×8 at 0.1917 0.1784 0.3151; neighbours 3 Mo at 1.89–2.14 Å
O ×8 at 0.1723 0.3536 0.3192; neighbours 2 Mo at 1.88 Å
O ×8 at 0.7347 0.5862 0.5419; neighbours 1 Mo at 1.72 Å, 3 K at 2.82–3.07 Å
O ×8 at 0.4315 0.8343 0.6928; neighbours 3 Mo at 1.92–2.72 Å, 1 K at 2.87 Å
O ×8 at 0.0986 0.7286 0.4371; neighbours 1 Mo at 1.71 Å, 2 K at 2.74–2.79 Å
O ×8 at 0.9230 0.0167 0.8046; neighbours 2 Mo at 1.74–2.28 Å, 1 K at 3.15 Å
O ×8 at 0.2227 0.0213 0.3339; neighbours 3 Mo at 1.86–2.27 Å, 1 K at 2.99 Å
O ×8 at 0.6152 0.1223 0.0425; neighbours 1 Mo at 1.73 Å, 4 K at 2.75–3.43 Å
O ×8 at 0.8632 0.2694 0.2856; neighbours 2 Mo at 1.74–2.25 Å, 1 K at 2.92 Å
O ×8 at 0.9482 0.8425 0.3244; neighbours 1 Mo at 1.70 Å, 2 K at 2.64–3.24 Å
O ×8 at 0.4194 0.1215 0.5758; neighbours 1 Mo at 1.71 Å, 2 K at 2.74 Å
O ×8 at 0.6156 0.5731 0.2937; neighbours 2 Mo at 1.74–2.34 Å, 2 K at 2.74–3.47 Å
O ×8 at 0.5394 0.9494 0.5745; neighbours 2 Mo at 1.87–1.97 Å, 2 K at 3.44–3.47 Å
Volume 265.8 Å³ per formula unit, formation energy -921 kcal/mol

KMo4O8
Space group P2/c (No. 13), 52 atoms in the conventional cell
Cell: a = 10.182 Å, b = 5.736 Å, c = 14.403 Å, β = 134.67 °
K ×2 at 0.5000 0.8699 0.2500; neighbours 12 O at 2.62–3.43 Å
K ×2 at 0.5000 0.3564 0.2500; neighbours 12 O at 2.61–3.44 Å
Mo ×4 at 0.0104 0.3829 0.0786; neighbours 6 O at 2.03–2.12 Å, 3 Mo at 2.51–2.62 Å
Mo ×4 at 0.9780 0.1682 0.9026; neighbours 6 O at 1.93–2.15 Å, 2 Mo at 2.58–2.62 Å
Mo ×4 at 0.6570 0.5963 0.0740; neighbours 6 O at 1.99–2.11 Å, 3 Mo at 2.53–2.86 Å
Mo ×4 at 0.6840 0.1557 0.0807; neighbours 6 O at 1.89–2.11 Å, 2 Mo at 2.54–2.86 Å
O ×4 at 0.8699 0.1163 0.0825; neighbours 3 Mo at 1.89–2.15 Å, 1 K at 3.43 Å
O ×4 at 0.1354 0.3852 0.9162; neighbours 3 Mo at 1.93–2.03 Å, 1 K at 3.44 Å
O ×4 at 0.1569 0.1089 0.0971; neighbours 3 Mo at 2.03–2.10 Å, 2 K at 2.85–2.87 Å
O ×4 at 0.7992 0.3953 0.8805; neighbours 3 Mo at 2.03–2.07 Å, 2 K at 2.61–2.66 Å
O ×4 at 0.7895 0.1250 0.7080; neighbours 3 Mo at 2.01–2.11 Å, 1 K at 3.40 Å
O ×4 at 0.5382 0.6240 0.4213; neighbours 3 Mo at 2.04–2.07 Å, 2 K at 2.62–2.69 Å
O ×4 at 0.5402 0.1235 0.4476; neighbours 3 Mo at 2.03–2.11 Å, 2 K at 2.90–2.96 Å
O ×4 at 0.8055 0.6274 0.7221; neighbours 3 Mo at 1.92–2.05 Å, 1 K at 3.41 Å
Volume 149.5 Å³ per formula unit, formation energy -613 kcal/mol

K4MoO5
Space group P-1 (No. 2), 60 atoms in the conventional cell
Cell: a = 6.208 Å, b = 10.089 Å, c = 16.789 Å, α = 94.47 °, β = 92.45 °, γ = 95.87 °
K ×2 at 0.0083 0.5089 0.1795; neighbours 5 O at 2.52–2.77 Å
K ×2 at 0.5427 0.2015 0.5037; neighbours 5 O at 2.54–2.79 Å
K ×2 at 0.0803 0.6890 0.0042; neighbours 6 O at 2.57–3.44 Å
K ×2 at 0.0779 0.8495 0.2189; neighbours 7 O at 2.72–3.49 Å
K ×2 at 0.5573 0.0002 0.3206; neighbours 6 O at 2.57–3.04 Å
K ×2 at 0.2308 0.0383 0.0572; neighbours 6 O at 2.55–2.83 Å
K ×2 at 0.4306 0.4086 0.0939; neighbours 6 O at 2.60–2.94 Å
K ×2 at 0.7204 0.3850 0.3456; neighbours 6 O at 2.67–3.00 Å
K ×2 at 0.2446 0.4544 0.4276; neighbours 7 O at 2.64–3.13 Å
K ×2 at 0.7331 0.0928 0.1475; neighbours 6 O at 2.62–3.12 Å
K ×2 at 0.0595 0.0795 0.4165; neighbours 6 O at 2.55–2.89 Å
K ×2 at 0.4458 0.6619 0.2901; neighbours 8 O at 2.64–3.43 Å
Mo ×2 at 0.0624 0.2754 0.5912; neighbours 5 O at 1.82–1.91 Å
Mo ×2 at 0.6036 0.7545 0.0972; neighbours 5 O at 1.83–1.91 Å
Mo ×2 at 0.2176 0.2306 0.2486; neighbours 5 O at 1.81–1.93 Å
O ×2 at 0.0719 0.6824 0.5004; neighbours 1 Mo at 1.82 Å, 5 K at 2.56–3.00 Å
O ×2 at 0.1376 0.1368 0.9241; neighbours 1 Mo at 1.91 Å, 5 K at 2.58–2.79 Å
O ×2 at 0.3593 0.2166 0.3504; neighbours 1 Mo at 1.91 Å, 5 K at 2.55–2.81 Å
O ×2 at 0.2127 0.1270 0.5800; neighbours 1 Mo at 1.84 Å, 5 K at 2.54–3.43 Å
O ×2 at 0.0877 0.2579 0.1458; neighbours 1 Mo at 1.93 Å, 5 K at 2.62–2.81 Å
O ×2 at 0.3421 0.0890 0.2054; neighbours 1 Mo at 1.81 Å, 4 K at 2.55–2.81 Å
O ×2 at 0.3435 0.6587 0.1256; neighbours 1 Mo at 1.89 Å, 5 K at 2.61–3.05 Å
O ×2 at 0.3665 0.1630 0.8013; neighbours 1 Mo at 1.83 Å, 5 K at 2.61–3.49 Å
O ×2 at 0.4610 0.8184 0.0121; neighbours 1 Mo at 1.84 Å, 5 K at 2.57–3.12 Å
O ×2 at 0.1841 0.8367 0.3804; neighbours 1 Mo at 1.91 Å, 5 K at 2.60–2.96 Å
O ×2 at 0.3246 0.3828 0.5728; neighbours 1 Mo at 1.91 Å, 5 K at 2.61–2.99 Å
O ×2 at 0.7302 0.6005 0.0725; neighbours 1 Mo at 1.84 Å, 5 K at 2.60–3.44 Å
O ×2 at 0.9497 0.1893 0.2869; neighbours 1 Mo at 1.83 Å, 4 K at 2.61–3.04 Å
O ×2 at 0.0341 0.3847 0.6819; neighbours 1 Mo at 1.83 Å, 6 K at 2.52–3.33 Å
O ×2 at 0.3534 0.4021 0.2518; neighbours 1 Mo at 1.84 Å, 5 K at 2.65–3.07 Å
Volume 173.6 Å³ per formula unit, formation energy -463 kcal/mol

KMoO4
Space group P-1 (No. 2), 24 atoms in the conventional cell
Cell: a = 7.508 Å, b = 7.680 Å, c = 8.083 Å, α = 67.47 °, β = 63.58 °, γ = 87.10 °
K ×2 at 0.9315 0.3385 0.8805; neighbours 7 O at 2.67–3.14 Å
K ×2 at 0.6927 0.9404 0.8219; neighbours 10 O at 2.65–3.41 Å
Mo ×2 at 0.4887 0.4823 0.7162; neighbours 5 O at 1.72–2.05 Å
Mo ×2 at 0.6893 0.9144 0.3807; neighbours 6 O at 1.73–2.27 Å
O ×2 at 0.6124 0.6405 0.4104; neighbours 3 Mo at 2.00–2.10 Å, 1 K at 3.14 Å
O ×2 at 0.6506 0.1035 0.4674; neighbours 2 Mo at 1.80–2.27 Å, 1 K at 2.81 Å
O ×2 at 0.6016 0.7037 0.6848; neighbours 2 Mo at 1.82–2.17 Å, 1 K at 2.71 Å
O ×2 at 0.6839 0.0097 0.1503; neighbours 1 Mo at 1.74 Å, 3 K at 2.69–2.87 Å
O ×2 at 0.7487 0.5633 0.0784; neighbours 1 Mo at 1.74 Å, 3 K at 2.71–2.99 Å
O ×2 at 0.9406 0.8932 0.3121; neighbours 1 Mo at 1.73 Å, 2 K at 2.65–2.67 Å
O ×2 at 0.6247 0.3115 0.7944; neighbours 1 Mo at 1.72 Å, 3 K at 2.72–2.89 Å
O ×2 at 0.0241 0.2704 0.3626; neighbours 3 K at 2.83–3.41 Å
Volume 95.4 Å³ per formula unit, formation energy -246 kcal/mol

# Polymorphs of KMgMn2Mo2O10 (±2 kcal/mol)

A) P-1, 231.0 Å³ per formula unit, relative energy 0.0 kcal/mol; a = 6.060 Å, b = 6.068 Å, c = 7.893 Å, α = 93.3 °, β = 108.2 °, γ = 119.8 °
   K: 8 O at 2.92–3.12 Å
   Mg: 6 O at 1.95–2.19 Å
   Mn: 6 O at 1.82–2.32 Å
   Mo: 4 O at 1.71–1.80 Å
   O: 0 to 2 Mn at 1.82–2.32 Å, 0 to 1 Mg at 1.95–2.19 Å, 0 to 1 Mo at 1.71–1.80 Å, 0 to 1 K at 2.92–3.12 Å

B) P1, 230.1 Å³ per formula unit, relative energy 3.0 kcal/mol; a = 6.029 Å, b = 6.082 Å, c = 7.661 Å, α = 107.1 °, β = 98.2 °, γ = 115.6 °
   K: 8 O at 2.62–2.93 Å
   Mg: 5 O at 1.91–2.26 Å
   Mn: 6 O at 1.83–2.54 Å
   Mo: 4 O at 1.70–1.83 Å
   O: 0 to 2 Mn at 1.83–2.54 Å, 0 to 1 Mg at 1.91–2.26 Å, 0 to 1 Mo at 1.70–1.83 Å, 0 to 1 K at 2.62–2.93 Å

# Polymorphs of K2MgMo2H4O10 (±3 kcal/mol)

A) P-1, 229.5 Å³ per formula unit, relative energy 25.3 kcal/mol
   K: 8 O at 2.62–3.10 Å
   Mg: 6 O at 2.01–2.12 Å
   Mo: 6 O at 1.73–2.20 Å
   H: 1 O at 0.96–0.98 Å
   O: 1 to 2 Mo at 1.73–2.20 Å, 0 to 1 Mg at 2.01–2.12 Å, 1 to 3 K at 2.62–3.10 Å, 0 to 1 H at 0.96–0.98 Å

B) P-1, 245.9 Å³ per formula unit, relative energy 0.0 kcal/mol
   K: 8 O at 2.67–3.13 Å
   Mg: 6 O at 2.07–2.10 Å
   Mo: 4 O at 1.73–1.78 Å
   H: 1 O at 0.98 Å
   O: 0 to 1 Mo at 1.73–1.78 Å, 1 to 2 K at 2.67–3.13 Å, 0 to 1 Mg at 2.07–2.10 Å, 0 to 2 H at 0.98 Å

# Crystal structure (±0.03 eV per atom)

K2Cu3Mo4O16
Space group P2_1/c (No. 14), 100 atoms in the conventional cell
Cell: a = 5.125 Å, b = 14.584 Å, c = 20.022 Å, β = 94.29 °
K ×4 at 0.2503 0.8723 0.2164; neighbours 8 O at 2.62–3.25 Å
K ×4 at 0.3133 0.5239 0.9037; neighbours 6 O at 2.67–2.96 Å
Cu ×4 at 0.6889 0.1759 0.0675; neighbours 4 O at 1.90–1.98 Å
Cu ×4 at 0.7948 0.5652 0.3943; neighbours 5 O at 1.93–2.39 Å
Cu ×4 at 0.2459 0.2959 0.8225; neighbours 5 O at 1.93–2.35 Å
Mo ×4 at 0.8067 0.3216 0.9350; neighbours 4 O at 1.73–1.79 Å
Mo ×4 at 0.6934 0.5828 0.5706; neighbours 4 O at 1.73–1.79 Å
Mo ×4 at 0.2849 0.6040 0.2740; neighbours 5 O at 1.72–2.75 Å
Mo ×4 at 0.7789 0.7708 0.3386; neighbours 5 O at 1.72–2.55 Å
O ×4 at 0.8626 0.8401 0.1234; neighbours 1 Mo at 1.73 Å, 1 Cu at 2.35 Å, 1 K at 2.66 Å
O ×4 at 0.0053 0.3596 0.1705; neighbours 1 Mo at 1.72 Å, 2 K at 2.71 Å
O ×4 at 0.3141 0.9216 0.5327; neighbours 1 Mo at 1.73 Å, 2 K at 2.67–2.70 Å
O ×4 at 0.4402 0.3115 0.1070; neighbours 1 Mo at 1.73 Å, 1 K at 2.73 Å
O ×4 at 0.9214 0.1897 0.2658; neighbours 1 Mo at 1.79 Å, 1 Cu at 1.95 Å, 1 K at 2.84 Å
O ×4 at 0.3938 0.2480 0.7423; neighbours 2 Mo at 1.81–2.75 Å, 1 Cu at 1.95 Å, 1 K at 2.62 Å
O ×4 at 0.3904 0.1302 0.0105; neighbours 1 Mo at 1.79 Å, 2 Cu at 1.96–2.39 Å
O ×4 at 0.5773 0.2750 0.8740; neighbours 1 Mo at 1.77 Å, 1 Cu at 1.94 Å, 1 K at 2.99 Å
O ×4 at 0.5997 0.4519 0.3941; neighbours 1 Mo at 1.78 Å, 1 Cu at 1.93 Å, 1 K at 2.66 Å
O ×4 at 0.1111 0.9842 0.9393; neighbours 1 Mo at 1.77 Å, 1 Cu at 1.93 Å
O ×4 at 0.0996 0.3545 0.8974; neighbours 1 Mo at 1.79 Å, 1 Cu at 1.93 Å, 1 K at 2.70 Å
O ×4 at 0.9147 0.0141 0.2078; neighbours 1 Mo at 1.72 Å, 1 K at 2.69 Å
O ×4 at 0.9899 0.8249 0.8740; neighbours 1 Mo at 1.87 Å, 2 Cu at 1.95 Å
O ×4 at 0.1397 0.7405 0.4993; neighbours 1 Mo at 1.78 Å, 1 Cu at 1.90 Å
O ×4 at 0.5102 0.1315 0.1453; neighbours 2 Mo at 1.90–2.55 Å, 2 Cu at 1.96–1.98 Å
O ×4 at 0.5042 0.0592 0.2814; neighbours 1 Mo at 1.73 Å, 2 K at 2.96–3.25 Å
Volume 373.1 Å³ per formula unit, formation energy -44.61 eV per formula unit

### K2MoS4
Space group Pnma (No. 62), 28 atoms in the conventional cell
Cell: a = 9.292 Å, b = 6.787 Å, c = 12.017 Å
K ×4; neighbours 9 S at 3.11–3.45 Å
K ×4; neighbours 10 S at 3.33–3.89 Å
Mo ×4; neighbours 4 S at 2.17–2.20 Å
S ×4; neighbours 1 Mo at 2.19 Å, 4 K at 3.11–3.44 Å
S ×8; neighbours 1 Mo at 2.17 Å, 5 K at 3.30–3.89 Å
S ×4; neighbours 1 Mo at 2.20 Å, 5 K at 3.31–3.55 Å
Volume 189.5 Å³ per formula unit, formation energy -7.03 eV per formula unit

# Polymorphs of KLiMoO4 (±7 meV/atom)

1) P6_3, 113.3 Å³ per formula unit, relative energy 1 meV/atom
   K: 6 to 12 O at 2.63–3.46 Å
   Li: 4 O at 1.92–1.95 Å
   Mo: 4 O at 1.76 Å
   O: 1 Mo at 1.76 Å, 1 Li at 1.92–1.95 Å, 1 to 2 K at 2.63–3.46 Å

2) P2_1/c, 112.9 Å³ per formula unit, relative energy 0 meV/atom
   K: 6 to 11 O at 2.65–3.52 Å
   Li: 4 O at 1.93–1.95 Å
   Mo: 4 O at 1.76 Å
   O: 1 Mo at 1.76 Å, 1 Li at 1.93–1.95 Å, 1 to 2 K at 2.65–3.52 Å

3) P1, 114.1 Å³ per formula unit, relative energy 9 meV/atom
   K: 8 O at 2.66–3.43 Å
   Li: 4 O at 1.89–1.96 Å
   Mo: 4 O at 1.76 Å
   O: 1 Mo at 1.76 Å, 1 Li at 1.89–1.96 Å, 2 K at 2.66–3.43 Å